# Crystal structure (calculated, ±0.03 eV per atom)

### Ba8Sr2Cu15Sm5O35
Space group Pmm2 (No. 25), 65 atoms in the conventional cell
Cell: a = 3.804 Å, b = 3.875 Å, c = 58.017 Å
Ba: neighbours 10 O at 2.73–2.98 Å
Sr: neighbours 10 O at 2.72–2.89 Å
Sm: neighbours 8 O at 2.39–2.43 Å
Cu: neighbours 4 to 5 O at 1.83–2.26 Å
O: neighbours 2 Cu at 1.83–2.26 Å, 0 to 4 Ba at 2.73–2.98 Å, 0 to 4 Sr at 2.72–2.89 Å, 0 to 2 Sm at 2.39–2.43 Å
Volume 855.2 Å³ per formula unit, formation energy -135.59 eV per formula unit